Relaxed crystal structures (calculated, ±0.05 eV/atom)

### V3SiP5O19
Space group P2_1 (No. 4), 112 atoms in the conventional cell
Cell: a = 14.296 Å, b = 7.501 Å, c = 14.308 Å, β = 119.68 °
V ×2 at 0.9750 0.4333 0.6555; neighbours 6 O at 1.89–2.11 Å
V ×2 at 0.0183 0.5450 0.3396; neighbours 6 O at 1.89–2.14 Å
V ×2 at 0.6765 0.0555 0.0168; neighbours 6 O at 1.90–2.10 Å
V ×2 at 0.3426 0.0657 0.3270; neighbours 6 O at 1.90–2.09 Å
V ×2 at 0.3170 0.9415 0.9730; neighbours 6 O at 1.89–2.11 Å
V ×2 at 0.3443 0.4525 0.3164; neighbours 6 O at 1.89–2.12 Å
Si ×2 at 0.6652 0.7002 0.3319; neighbours 4 O at 1.58–1.61 Å
Si ×2 at 0.6658 0.2801 0.3316; neighbours 4 O at 1.58–1.61 Å
P ×2 at 0.7677 0.7604 0.9174; neighbours 4 O at 1.49–1.59 Å
P ×2 at 0.9219 0.2272 0.1489; neighbours 4 O at 1.49–1.59 Å
P ×2 at 0.2192 0.2453 0.7867; neighbours 4 O at 1.50–1.57 Å
P ×2 at 0.4332 0.7567 0.2192; neighbours 4 O at 1.50–1.57 Å
P ×2 at 0.4851 0.7360 0.9043; neighbours 4 O at 1.50–1.57 Å
P ×2 at 0.0954 0.7354 0.5801; neighbours 4 O at 1.49–1.57 Å
P ×2 at 0.8494 0.2663 0.7710; neighbours 4 O at 1.49–1.59 Å
P ×2 at 0.4189 0.7505 0.5151; neighbours 4 O at 1.50–1.57 Å
P ×2 at 0.7852 0.7569 0.5654; neighbours 4 O at 1.50–1.58 Å
P ×2 at 0.9946 0.6824 0.0101; neighbours 4 O at 1.44–1.57 Å
O ×2 at 0.3527 0.7082 0.5730; neighbours 1 P at 1.57 Å, 1 Si at 1.61 Å
O ×2 at 0.9048 0.2410 0.7029; neighbours 1 P at 1.54 Å, 2 V at 2.05–2.10 Å
O ×2 at 0.7584 0.7724 0.3095; neighbours 1 P at 1.57 Å, 1 Si at 1.61 Å
O ×2 at 0.3870 0.9293 0.4621; neighbours 1 P at 1.50 Å, 1 V at 1.99 Å
O ×2 at 0.3041 0.2547 0.2056; neighbours 1 P at 1.54 Å, 2 V at 2.04–2.09 Å
O ×2 at 0.3129 0.2697 0.5526; neighbours 1 P at 1.58 Å, 1 Si at 1.61 Å
O ×2 at 0.2015 0.7465 0.9054; neighbours 1 P at 1.54 Å, 2 V at 2.06–2.10 Å
O ×2 at 0.5531 0.5724 0.9530; neighbours 1 P at 1.50 Å, 1 V at 1.89 Å
O ×2 at 0.2665 0.0675 0.8387; neighbours 1 P at 1.51 Å, 1 V at 1.93 Å
O ×2 at 0.0192 0.0099 0.9547; neighbours 1 P at 1.44 Å
O ×2 at 0.1151 0.2730 0.0685; neighbours 2 P at 1.56–1.59 Å
O ×2 at 0.7908 0.4421 0.7434; neighbours 1 P at 1.51 Å, 1 V at 1.90 Å
O ×2 at 0.7329 0.9044 0.1418; neighbours 1 P at 1.50 Å, 1 V at 1.92 Å
O ×2 at 0.2671 0.2672 0.3630; neighbours 1 P at 1.54 Å, 2 V at 2.07 Å
O ×2 at 0.6054 0.2399 0.0662; neighbours 1 P at 1.55 Å, 2 V at 2.04–2.11 Å
O ×2 at 0.5888 0.4135 0.7298; neighbours 1 P at 1.50 Å, 1 V at 1.93 Å
O ×2 at 0.7578 0.5987 0.9722; neighbours 1 P at 1.49 Å, 1 V at 2.00 Å
O ×2 at 0.9517 0.0698 0.4019; neighbours 1 P at 1.49 Å, 1 V at 1.92 Å
O ×2 at 0.9333 0.2448 0.5389; neighbours 1 P at 1.54 Å, 2 V at 2.04–2.14 Å
O ×2 at 0.4275 0.5770 0.2641; neighbours 1 P at 1.51 Å, 1 V at 1.93 Å
O ×2 at 0.5434 0.9102 0.9283; neighbours 1 P at 1.50 Å, 1 V at 2.01 Å
O ×2 at 0.7867 0.1061 0.7697; neighbours 1 P at 1.49 Å, 1 V at 2.02 Å
O ×2 at 0.0600 0.6880 0.9501; neighbours 2 P at 1.55–1.59 Å
O ×2 at 0.0419 0.5545 0.7892; neighbours 1 P at 1.51 Å, 1 V at 1.89 Å
O ×2 at 0.9319 0.4079 0.3847; neighbours 1 P at 1.51 Å, 1 V at 1.95 Å
O ×2 at 0.5387 0.7510 0.6033; neighbours 1 P at 1.55 Å, 2 V at 2.03–2.12 Å
O ×2 at 0.6628 0.4901 0.3284; neighbours 2 Si at 1.58 Å
O ×2 at 0.5516 0.7799 0.2406; neighbours 1 P at 1.57 Å, 1 Si at 1.61 Å
O ×2 at 0.1500 0.4232 0.4217; neighbours 1 P at 1.51 Å, 1 V at 1.89 Å
O ×2 at 0.9783 0.3878 0.2132; neighbours 1 P at 1.49 Å, 1 V at 1.99 Å
O ×2 at 0.6039 0.0929 0.5580; neighbours 1 P at 1.50 Å, 1 V at 1.89 Å
O ×2 at 0.1574 0.0840 0.4222; neighbours 1 P at 1.50 Å, 1 V at 2.00 Å
O ×2 at 0.2463 0.4370 0.0410; neighbours 1 P at 1.51 Å, 1 V at 1.90 Å
O ×2 at 0.6372 0.2579 0.9041; neighbours 1 P at 1.54 Å, 2 V at 2.07 Å
O ×2 at 0.4276 0.6997 0.7799; neighbours 1 P at 1.57 Å, 1 Si at 1.61 Å
O ×2 at 0.9040 0.7387 0.2665; neighbours 1 P at 1.53 Å, 2 V at 2.04–2.11 Å
O ×2 at 0.2203 0.7072 0.6487; neighbours 1 P at 1.57 Å, 1 Si at 1.60 Å
O ×2 at 0.0562 0.8079 0.1103; neighbours 2 P at 1.57–1.59 Å
Volume 333.2 Å³ per formula unit, formation energy -2.610 eV/atom

### Mg2Ni3CrS8
Space group R-3m (No. 166), 42 atoms in the conventional cell
Cell: a = 7.031 Å, c = 17.235 Å
Mg ×6 at 0.0000 0.0000 0.3745; neighbours 4 S at 2.40 Å
Cr ×3 at 0.6667 0.3333 0.3333; neighbours 6 S at 2.38 Å
Ni ×9 at 0.5000 0.0000 0.5000; neighbours 6 S at 2.34 Å
S ×18 at 0.8153 0.6306 0.4233; neighbours 2 Ni at 2.34 Å, 1 Cr at 2.38 Å, 1 Mg at 2.40 Å
S ×6 at 0.3333 0.6667 0.4322; neighbours 3 Ni at 2.34 Å, 1 Mg at 2.41 Å
Volume 245.7 Å³ per formula unit, formation energy -0.757 eV/atom

### ZnW2Se4
Space group P3m1 (No. 156), 7 atoms in the conventional cell
Cell: a = 3.257 Å, c = 15.935 Å
Zn ×1 at 0.6667 0.3333 0.4840
W ×1 at 0.6667 0.3333 0.1978; neighbours 6 Se at 2.52 Å
W ×1 at 0.3333 0.6667 0.7883; neighbours 6 Se at 2.52 Å
Se ×1 at 0.6667 0.3333 0.8938; neighbours 3 W at 2.52 Å
Se ×1 at 0.3333 0.6667 0.0925; neighbours 3 W at 2.52 Å
Se ×1 at 0.3333 0.6667 0.3037; neighbours 3 W at 2.53 Å
Se ×1 at 0.6667 0.3333 0.6828; neighbours 3 W at 2.52 Å
Volume 146.4 Å³ per formula unit, formation energy -0.422 eV/atom

### Tb2Co3Ni
Space group R-3m (No. 166), 18 atoms in the conventional cell
Cell: a = 5.010 Å, c = 12.780 Å
Tb ×6 at 0.0000 0.0000 0.1227; neighbours 3 Ni at 2.95 Å, 9 Co at 2.96–3.06 Å, 4 Tb at 3.10–3.14 Å
Co ×9 at 0.0000 0.5000 0.0000; neighbours 4 Co at 2.50 Å, 2 Ni at 2.57 Å, 6 Tb at 2.96–3.06 Å
Ni ×3 at 0.3333 0.6667 0.1667; neighbours 6 Co at 2.57 Å, 6 Tb at 2.95 Å
Volume 92.6 Å³ per formula unit, formation energy -0.244 eV/atom